Relaxed crystal structure (computed, ±1.2 kcal/mol per atom)

Ca3TiN3
Space group P6_3/m (No. 176), 14 atoms in the conventional cell
Cell: a = 7.455 Å, c = 4.973 Å
Ca ×6; neighbours 5 N at 2.42–2.96 Å
Ti ×2; neighbours 3 N at 1.90 Å
N ×6; neighbours 1 Ti at 1.90 Å, 5 Ca at 2.42–2.96 Å
Volume 119.7 Å³ per formula unit, formation energy -170 kcal/mol